NaLi3 polymorphs (calculated, ±3 kJ/mol)

a) I4/mmm, 98.9 Å³ per formula unit, relative energy 1.2 kJ/mol; a = 4.620 Å, c = 9.265 Å
   Na (0.000, 0.000, 0.000): 12 Li at 3.27 Å
   Li (0.000, 0.500, 0.250): 4 Na at 3.27 Å
   Li (0.500, 0.500, 0.000): 4 Na at 3.27 Å

b) P6_3/mmc, 98.3 Å³ per formula unit, relative energy 0.0 kJ/mol; a = 6.530 Å, c = 5.325 Å
   Na (0.333, 0.667, 0.750): 12 Li at 3.27–3.32 Å
   Li (0.158, 0.316, 0.250): 2 Li at 3.10 Å, 4 Na at 3.27–3.32 Å


NaLi3Fe4Si8O24 polymorphs (±6 kcal/mol)

A) P-1, 414.8 Å³ per formula unit, relative energy 0.1 kcal/mol; a = 6.471 Å, b = 10.559 Å, c = 12.942 Å, α = 75.7 °, β = 84.2 °, γ = 75.7 °
   Na: 8 O at 2.32–2.94 Å
   Li: 4 O at 2.01–2.19 Å
   Fe: 6 O at 1.91–2.14 Å
   Si: 4 O at 1.59–1.64 Å
   O: 1 to 2 Si at 1.59–1.64 Å, 0 to 2 Fe at 1.91–2.14 Å, 0 to 1 Na at 2.32–2.94 Å, 0 to 1 Li at 2.01–2.19 Å

B) P2, 414.8 Å³ per formula unit, relative energy 0.3 kcal/mol; a = 5.280 Å, b = 8.674 Å, c = 9.293 Å, β = 102.9 °
   Na: 8 O at 2.32–2.92 Å
   Li: 4 O at 2.01–2.17 Å
   Fe: 6 O at 1.91–2.15 Å
   Si: 4 O at 1.59–1.64 Å
   O: 1 to 2 Si at 1.59–1.64 Å, 0 to 1 Na at 2.32–2.92 Å, 0 to 2 Fe at 1.91–2.15 Å, 0 to 1 Li at 2.01–2.17 Å

C) P1, 414.8 Å³ per formula unit, relative energy 0.0 kcal/mol; a = 5.281 Å, b = 6.473 Å, c = 12.708 Å, α = 90.0 °, β = 99.4 °, γ = 104.3 °
   Na: 8 O at 2.32–2.94 Å
   Li: 4 O at 2.01–2.23 Å
   Fe: 6 O at 1.90–2.14 Å
   Si: 4 O at 1.59–1.64 Å
   O: 1 to 2 Si at 1.59–1.64 Å, 0 to 1 Na at 2.32–2.94 Å, 0 to 2 Fe at 1.90–2.14 Å, 0 to 1 Li at 2.01–2.23 Å